Polymorphs of Sr3Cu2HgLaBiO10 (computed, ±12 kJ/mol)

A) P1, 250.7 Å³ per formula unit, relative energy 68.8 kJ/mol; a = 5.348 Å, b = 5.353 Å, c = 9.520 Å, α = 106.0 °, β = 106.1 °, γ = 90.1 °
   Sr: 9 O at 2.58–2.78 Å
   La: 9 O at 2.49–2.86 Å
   Cu: 6 O at 1.89–2.36 Å
   Hg: 6 O at 2.04–2.74 Å
   Bi: 4 O at 2.04–2.14 Å
   O: 0 to 2 Hg at 2.04–2.74 Å, 0 to 2 Cu at 1.89–2.36 Å, 1 to 4 Sr at 2.58–2.78 Å, 0 to 1 Bi at 2.04–2.14 Å, 0 to 2 La at 2.49–2.86 Å
B) P1, 250.5 Å³ per formula unit, relative energy 0.0 kJ/mol; a = 3.716 Å, b = 7.604 Å, c = 9.642 Å, α = 66.9 °, β = 89.9 °, γ = 89.9 °
   Sr: 9 O at 2.56–2.85 Å
   La: 9 O at 2.49–2.69 Å
   Cu: 5 to 6 O at 1.86–2.43 Å
   Hg: 2 O at 1.99 Å
   Bi: 6 O at 2.06–2.54 Å
   O: 0 to 1 Hg at 1.99 Å, 0 to 2 Cu at 1.86–2.43 Å, 1 to 4 Sr at 2.56–2.85 Å, 0 to 2 La at 2.49–2.69 Å, 0 to 2 Bi at 2.06–2.54 Å

---

Lowest-energy products of mixtures of solids, 0 K

HgBr2 + Eu -> Hg + EuBr2
Formation energies (kcal/mol): HgBr2 -39; Eu 0; Hg 0; EuBr2 -167.
ΔE = 1×(0) + 1×(-167) − 1×(-39) − 1×(0) = -128 ± 1.8 kcal/mol

HCl + AuCl3: no products of lower energy found

KBr + Li: no products of lower energy found

RhI3 + TcI4: no products of lower energy found

---

Crystal structures (±0.04 eV per atom)

### HgC4NBr3
Space group P2_1 (No. 4), 36 atoms in the conventional cell
Cell: a = 7.002 Å, b = 13.061 Å, c = 9.848 Å, β = 105.86 °
Hg ×2 at 0.7058 0.5160 0.9113; neighbours 1 C at 2.07 Å, 3 Br at 2.45–3.41 Å
Hg ×2 at 0.1409 0.5627 0.6625; neighbours 3 Br at 2.39–3.15 Å
C ×2 at 0.1159 0.3198 0.3512; neighbours 1 C at 1.21 Å, 1 N at 1.34 Å
C ×2 at 0.1969 0.3112 0.4758; neighbours 1 C at 1.21 Å, 1 Br at 1.79 Å
C ×2 at 0.8962 0.3578 0.1357; neighbours 1 N at 1.23 Å, 1 C at 1.30 Å
C ×2 at 0.7376 0.3901 0.0427; neighbours 1 C at 1.30 Å, 1 Br at 1.92 Å, 1 Hg at 2.07 Å
C ×2 at 0.2547 0.8796 0.4519; neighbours 1 C at 1.25 Å, 1 Br at 1.77 Å
C ×2 at 0.8839 0.6743 0.0581; neighbours 1 N at 1.19 Å
C ×2 at 0.1777 0.8361 0.3371; neighbours 2 C at 1.25–1.31 Å
C ×2 at 0.1073 0.8021 0.2079; neighbours 1 N at 1.29 Å, 1 C at 1.31 Å
Br ×2 at 0.6113 0.4152 0.3753; neighbours 1 C at 1.77 Å
Br ×2 at 0.5152 0.2992 0.0172; neighbours 1 C at 1.92 Å, 1 Hg at 3.41 Å
Br ×2 at 0.5896 0.6137 0.6917; neighbours 2 Hg at 2.45–3.15 Å
Br ×2 at 0.3172 0.3069 0.6611; neighbours 1 C at 1.79 Å
Br ×2 at 0.0588 0.5855 0.4120; neighbours 1 Hg at 2.39 Å
Br ×2 at 0.1889 0.5352 0.9123; neighbours 2 Hg at 2.42–3.39 Å
N ×2 at 0.0477 0.3171 0.2104; neighbours 2 C at 1.23–1.34 Å
N ×2 at 0.9902 0.7344 0.1325; neighbours 2 C at 1.19–1.29 Å
Volume 216.6 Å³ per formula unit, formation energy 6.15 eV per formula unit

### K2UP3Se9
Space group P-1 (No. 2), 60 atoms in the conventional cell
Cell: a = 10.125 Å, b = 10.385 Å, c = 16.422 Å, α = 90.50 °, β = 107.69 °, γ = 91.75 °
K ×2 at 0.9704 0.2446 0.4667; neighbours 9 Se at 3.34–4.08 Å
K ×2 at 0.2416 0.8138 0.8644; neighbours 9 Se at 3.33–4.10 Å
K ×2 at 0.5551 0.7638 0.5485; neighbours 8 Se at 3.43–3.76 Å
K ×2 at 0.7030 0.6697 0.8500; neighbours 9 Se at 3.26–3.94 Å
U ×2 at 0.1915 0.2790 0.7756; neighbours 9 Se at 2.94–3.17 Å
U ×2 at 0.2244 0.7805 0.1682; neighbours 9 Se at 2.90–3.19 Å
P ×2 at 0.5120 0.5719 0.0539; neighbours 3 Se at 2.17–2.19 Å, 1 P at 2.26 Å
P ×2 at 0.4636 0.9979 0.7185; neighbours 3 Se at 2.14–2.22 Å, 1 P at 2.22 Å
P ×2 at 0.7234 0.9320 0.3781; neighbours 3 Se at 2.13–2.20 Å, 1 P at 2.22 Å
P ×2 at 0.7781 0.4137 0.6499; neighbours 3 Se at 2.12–2.23 Å, 1 P at 2.21 Å
P ×2 at 0.9279 0.9237 0.0083; neighbours 3 Se at 2.16–2.21 Å, 1 P at 2.20 Å
P ×2 at 0.9497 0.5441 0.7252; neighbours 3 Se at 2.13–2.25 Å, 1 P at 2.21 Å
Se ×2 at 0.7094 0.4645 0.5192; neighbours 1 P at 2.12 Å, 3 K at 3.43–3.83 Å
Se ×2 at 0.0098 0.7425 0.9834; neighbours 1 P at 2.16 Å, 1 U at 3.16 Å, 2 K at 3.27–3.55 Å
Se ×2 at 0.1087 0.7702 0.3260; neighbours 1 P at 2.23 Å, 2 U at 3.02–3.15 Å, 1 K at 3.73 Å
Se ×2 at 0.7488 0.0190 0.4998; neighbours 1 P at 2.13 Å, 4 K at 3.35–3.93 Å
Se ×2 at 0.0310 0.0686 0.8516; neighbours 1 P at 2.21 Å, 2 U at 3.00–3.17 Å, 1 K at 3.42 Å
Se ×2 at 0.8914 0.4944 0.3360; neighbours 1 P at 2.19 Å, 1 U at 2.98 Å, 2 K at 3.34–4.08 Å
Se ×2 at 0.6251 0.4158 0.7198; neighbours 1 P at 2.19 Å, 1 U at 2.90 Å, 1 K at 3.30 Å
Se ×2 at 0.0073 0.4417 0.8505; neighbours 1 P at 2.25 Å, 2 U at 3.07–3.18 Å, 1 K at 3.94 Å
Se ×2 at 0.5301 0.8715 0.1722; neighbours 1 P at 2.22 Å, 2 U at 3.15–3.19 Å, 1 K at 4.10 Å
Se ×2 at 0.1109 0.2607 0.2791; neighbours 1 P at 2.13 Å, 4 K at 3.31–3.77 Å
Se ×2 at 0.4236 0.7951 0.7264; neighbours 1 P at 2.14 Å, 3 K at 3.26–3.58 Å
Se ×2 at 0.7045 0.3810 0.9641; neighbours 1 P at 2.19 Å, 1 U at 3.00 Å, 2 K at 3.40–3.55 Å
Se ×2 at 0.1260 0.0183 0.6897; neighbours 1 P at 2.20 Å, 1 U at 3.00 Å, 2 K at 3.51–3.63 Å
Se ×2 at 0.3768 0.5115 0.8241; neighbours 1 P at 2.18 Å, 1 U at 2.96 Å, 2 K at 3.55–3.60 Å
Se ×2 at 0.7109 0.7223 0.3759; neighbours 1 P at 2.18 Å, 1 U at 2.94 Å, 2 K at 3.47–3.67 Å
Se ×2 at 0.3526 0.2725 0.9650; neighbours 1 P at 2.17 Å, 1 U at 3.04 Å, 1 K at 3.31 Å
Se ×2 at 0.2754 0.0114 0.0669; neighbours 1 P at 2.18 Å, 1 U at 3.05 Å, 2 K at 3.55–3.81 Å
Se ×2 at 0.6503 0.0498 0.6845; neighbours 1 P at 2.18 Å, 1 U at 2.91 Å, 1 K at 3.62 Å
Volume 411.0 Å³ per formula unit, formation energy −11.62 eV per formula unit

### BaIn2Se4
Space group Fddd (No. 70), 224 atoms in the conventional cell, origin choice 2
Cell: a = 13.537 Å, b = 22.377 Å, c = 22.602 Å
Ba ×16 at 0.6250 0.1250 0.3727; neighbours 8 Se at 3.32–3.40 Å
Ba ×8 at 0.6250 0.1250 0.1250; neighbours 8 Se at 3.32–3.38 Å
Ba ×8 at 0.6250 0.6250 0.1250; neighbours 8 Se at 3.33–3.38 Å
In ×32 at 0.0866 0.8045 0.2498; neighbours 4 Se at 2.54–2.62 Å
In ×32 at 0.3754 0.7388 0.2494; neighbours 4 Se at 2.53–2.62 Å
Se ×32 at 0.4832 0.9145 0.2488; neighbours 2 In at 2.54–2.62 Å, 2 Ba at 3.32 Å
Se ×32 at 0.7548 0.8426 0.2512; neighbours 2 In at 2.53–2.62 Å, 2 Ba at 3.32 Å
Se ×32 at 0.4990 0.0001 0.0873; neighbours 2 In at 2.60 Å, 2 Ba at 3.36–3.38 Å
Se ×32 at 0.9988 0.0003 0.9132; neighbours 2 In at 2.60 Å, 2 Ba at 3.38–3.40 Å
Volume 214.0 Å³ per formula unit, formation energy −8.73 eV per formula unit

---

Lowest-energy products of mixtures of solids, 0 K

5 Hg2Br2 + 4 Ta → 10 Hg + 2 Ta2Br5   -103 ± 11 kcal/mol
3 WO2 + 4 V → 3 W + 2 V2O3   -165 ± 6 kcal/mol
PtCl2 + VCl5 → PtCl3 + VCl4   -14 ± 1.5 kcal/mol
3 CF4 + 2 W → 3 C + 2 WF6   -167 ± 8 kcal/mol
TiO2 + 4 Li → Ti + 2 Li2O   -61 ± 3 kcal/mol
CoF3 + XeF6: no products of lower energy found
OsTe2 + Er2Te3: no products of lower energy found
TlCl + RhCl3: no products of lower energy found
ScN + ErN: no products of lower energy found
2 TcCl4 + Pd → PdCl2 + 2 TcCl3   -6 ± 5 kcal/mol

---

HgBr2 + YBr3: no products of lower energy found

BeF2 + Xe: no products of lower energy found

CdO + Be -> Cd + BeO
Formation energies (kcal/mol): CdO -61; Be 0; Cd 0; BeO -146.
ΔE = 1×(0) + 1×(-146) − 1×(-61) − 1×(0) = -85 ± 1.4 kcal/mol

CrF3 + CoF2: no products of lower energy found

3 OsTe2 + 4 Ho -> 3 Os + 2 Ho2Te3
Formation energies (kcal/mol): OsTe2 -12; Ho 0; Os 0; Ho2Te3 -190.
ΔE = 3×(0) + 2×(-190) − 3×(-12) − 4×(0) = -344 ± 11 kcal/mol

GeI4 + AgI: no products of lower energy found

CdF2 + Re: no products of lower energy found

RbI + RhI3: no products of lower energy found

---

HgBr2 + 2 Li → Hg + 2 LiBr
Formation energies (kcal/mol): HgBr2 -38.9; Li 0.0; Hg 0.0; LiBr -82.4.
ΔE = 1×(0.0) + 2×(-82.4) − 1×(-38.9) − 2×(0.0) ≈ -126 ± 2 kcal/mol

OsCl4 + BiCl3: no products of lower energy found

3 ZrI4 + 4 Er → 3 Zr + 4 ErI3
Formation energies (kcal/mol): ZrI4 -119.1; Er 0.0; Zr 0.0; ErI3 -138.9.
ΔE = 3×(0.0) + 4×(-138.9) − 3×(-119.1) − 4×(0.0) ≈ -198 ± 9 kcal/mol

10 RuF3 + 33 SbF3 → 10 Ru + 3 Sb11F43
Formation energies (kcal/mol): RuF3 -152.08; SbF3 -223.06; Ru 0.00; Sb11F43 -3003.54.
ΔE = 10×(0.00) + 3×(-3003.54) − 10×(-152.08) − 33×(-223.06) ≈ -129 ± 18 kcal/mol

WF6 + RuF3: no products of lower energy found

LuBr3 + CuBr2: no products of lower energy found

---

HgBr2 + PaBr5: no products of lower energy found
3 SnCl4 + 4 Pr = 3 Sn + 4 PrCl3   -26.15 ± 0.4 eV
3 NiBr2 + 2 Tm = 3 Ni + 2 TmBr3   -9.74 ± 0.2 eV
K2O + Rb: no products of lower energy found
EuCl2 + ThCl4: no products of lower energy found
WO2 + HfO2: no products of lower energy found
HfS2 + Mo: no products of lower energy found
DyBr3 + RhBr3: no products of lower energy found

---

HgBr2 + MgBr2: no products of lower energy found
ErCl3 + Ti: no products of lower energy found
Nb2O5 + PuO2: no products of lower energy found
SrSe + Nd2Se3 → SrNd2Se4   -1 ± 5 kcal/mol